Relaxed crystal structures (calculated, machine-learned potential, ±0.03 eV per atom)

LiMnPO4
Space group P6_3 (No. 173), 42 atoms in the conventional cell
Cell: a = 8.752 Å, c = 8.088 Å
Li ×2 at 0.6667 0.3333 0.7247
Li ×2 at 0.6667 0.3333 0.2751
Li ×2 at 0.0000 0.0000 0.5868
Mn ×6 at 0.6969 0.6626 0.9007
P ×6 at 0.6841 0.6365 0.5089
O ×6 at 0.9416 0.7822 0.0082
O ×6 at 0.7212 0.5738 0.6741
O ×6 at 0.7613 0.5730 0.3713
O ×6 at 0.5111 0.4266 0.9860
Volume 89.4 Å³ per formula unit, formation energy -17.53 eV per formula unit
Same arrangement of atoms: LiCoSiO4, LiFeSiO4

LiMnPO4
Space group P6_222 (No. 180), 21 atoms in the conventional cell
Cell: a = 5.226 Å, c = 13.257 Å
Li ×3 at 0.0000 0.0000 0.1667
Mn ×3 at 0.0000 0.5000 0.6667
P ×3 at 0.0000 0.5000 0.1667
O ×12 at 0.1810 0.7758 0.1018
Volume 104.5 Å³ per formula unit, formation energy -17.33 eV per formula unit
Same arrangement of atoms: LiFePO4, LiCoPO4

LiMnPO4
Space group P2_1/c (No. 14), 84 atoms in the conventional cell
Cell: a = 8.827 Å, b = 7.818 Å, c = 17.367 Å, β = 120.42 °
Li ×4 at 0.3076 0.4586 0.5571
Li ×4 at 0.6125 0.5763 0.9039
Li ×4 at 0.0182 0.2651 0.2497
Mn ×4 at 0.6076 0.7446 0.0946
Mn ×4 at 0.3078 0.7574 0.7223
Mn ×4 at 0.0385 0.7719 0.4364
P ×4 at 0.6542 0.1616 0.0946
P ×4 at 0.3231 0.3575 0.7173
P ×4 at 0.0752 0.1550 0.4311
O ×4 at 0.4254 0.0012 0.8912
O ×4 at 0.1186 0.8968 0.6223
O ×4 at 0.4983 0.7130 0.9602
O ×4 at 0.8488 0.7294 0.3022
O ×4 at 0.1071 0.2845 0.5049
O ×4 at 0.2810 0.5238 0.6637
O ×4 at 0.4400 0.3919 0.8191
O ×4 at 0.7802 0.2430 0.1858
O ×4 at 0.1851 0.9940 0.4760
O ×4 at 0.7522 0.1231 0.0441
O ×4 at 0.1331 0.2345 0.3693
O ×4 at 0.4264 0.2411 0.6891
Volume 86.1 Å³ per formula unit, formation energy -17.64 eV per formula unit